ZBO3, Z = Ac, Th, Pa, U, Np and Pu, space group R3m (No. 160) (computed, ±0.04 eV/atom)

compound  a (Å)  c (Å)  volume per formula unit (Å³)  energy of formation (eV/atom)
AcBO3     5.195  8.301  64.7                          -3.391
ThBO3     4.994  8.443  60.8                          -3.004
PaBO3     5.013  8.176  59.3                          -2.856
UBO3      5.045  8.009  58.8                          -2.981
NpBO3     5.041  7.906  58.0                          -3.084
PuBO3     5.025  7.867  57.3                          -3.142

* * *

EBO3, E = Sm, Eu, Gd, Tb, Dy, Ho, Er, Tm, Yb and Lu, space group Ama2 (No. 40) (±0.03 eV per atom)

compound,a (Å),b (Å),c (Å),volume per formula unit (Å³),E–O distance (Å),formation energy from the elements (eV per formula unit)
SmBO3,8.748,6.655,4.250,61.8,2.28,-16.64
EuBO3,8.720,6.631,4.223,61.0,2.27,-15.79
GdBO3,8.631,6.556,4.279,60.5,2.27,-16.68
TbBO3,8.571,6.509,4.272,59.6,2.25,-16.77
DyBO3,8.515,6.497,4.272,59.1,2.24,-16.83
HoBO3,8.481,6.453,4.262,58.3,2.23,-16.88
ErBO3,8.437,6.415,4.270,57.8,2.23,-16.93
TmBO3,8.400,6.371,4.269,57.1,2.22,-16.89
YbBO3,8.382,6.350,4.239,56.4,2.21,-16.24
LuBO3,8.296,6.286,4.295,56.0,2.21,-16.85

* * *

Lowest-energy products of mixtures of solids, 0 K

B2O3 + RuO2: no products of lower energy found
Na2O + Cd: no products of lower energy found